## K2HgMI6 (Fm-3m), M = As, Sb and Bi (calculated, ±0.03 eV/atom)

K2HgAsI6: a 11.641 Å; volume per formula unit 394.4 Å³; M–I distance 2.84 Å; formation energy -0.709 eV/atom. K2HgSbI6: a 11.947 Å; volume per formula unit 426.4 Å³; M–I distance 2.97 Å; formation energy -0.755 eV/atom. K2HgBiI6: a 12.070 Å; volume per formula unit 439.6 Å³; M–I distance 3.05 Å; formation energy -0.775 eV/atom.


## Lowest-energy products of mixtures of solids, 0 K

3 HgI2 + 2 Ac → 3 Hg + 2 AcI3   -966 ± 20 kJ/mol
TlI + SmI3: no products of lower energy found
In2Se3 + IrSe2: no products of lower energy found
TbCl3 + Be: no products of lower energy found
Hg2I2 + PmI3: no products of lower energy found
3 TiI4 + 4 Y → 3 Ti + 4 YI3   -1362 ± 40 kJ/mol


## Polymorphs of HgCNI3 (±7 meV/atom)

1) P-1, 201.9 Å³ per formula unit, energy above the lowest 4 meV/atom
   Hg: 4 I at 2.61–3.61 Å
   C: 1 N at 1.16 Å, 1 I at 2.00 Å
   I: 0 to 2 Hg at 2.61–3.61 Å, 0 to 1 C at 2.00 Å
   N: 1 C at 1.16 Å

2) P2_1/c, 201.3 Å³ per formula unit, energy above the lowest 0 meV/atom
   Hg: 2 I at 2.58–2.60 Å, 1 N at 2.76 Å
   C: 1 N at 1.16 Å, 1 I at 2.02 Å
   I: 0 to 1 Hg at 2.58–2.60 Å, 0 to 1 C at 2.02 Å
   N: 1 C at 1.16 Å, 1 Hg at 2.76 Å


## K2HgLI6 (Fm-3m), L = Ga, In and Tl (±3 kJ/mol per atom)

| compound | a (Å) | volume per formula unit (Å³) | L–I distance (Å) | formation energy from the elements (kJ/mol) |
| --- | --- | --- | --- | --- |
| K2HgGaI6 | 11.564 | 386.6 | 2.81 | -804 |
| K2HgInI6 | 11.808 | 411.6 | 2.92 | -832 |
| K2HgTlI6 | 11.903 | 421.6 | 3.02 | -760 |